## Crystal structures (calculated, ±0.03 eV per atom)

Li8Ni11O22
Space group P1 (No. 1), 82 atoms in the conventional cell
Cell: a = 7.436 Å, b = 7.583 Å, c = 13.900 Å, α = 83.60 °, β = 84.29 °, γ = 68.75 °
Li: neighbours 6 O at 1.93–2.31 Å
Ni: neighbours 6 O at 1.84–2.11 Å
O: neighbours 3 Ni at 1.84–2.11 Å, 1 to 3 Li at 1.93–2.31 Å
Volume 362.2 Å³ per formula unit, formation energy -57.42 eV per formula unit

---

LiNiO2
Space group P2/c (No. 13), 32 atoms in the conventional cell
Cell: a = 5.626 Å, b = 5.626 Å, c = 9.898 Å, β = 124.35 °
Li ×2 at 0.0000 0.2477 0.7500; neighbours 6 O at 1.98–2.04 Å
Li ×2 at 0.5000 0.2480 0.2500; neighbours 6 O at 1.99–2.05 Å
Li ×2 at 0.5000 0.5000 0.0000; neighbours 6 O at 1.93–2.21 Å
Li ×2 at 0.5000 0.0000 0.5000; neighbours 6 O at 2.10–2.17 Å
Ni ×2 at 0.5000 0.2507 0.7500; neighbours 6 O at 2.02–2.05 Å
Ni ×2 at 0.0000 0.2503 0.2500; neighbours 6 O at 1.94–2.08 Å
Ni ×2 at 0.0000 0.5000 0.5000; neighbours 6 O at 1.87 Å
Ni ×2 at 0.0000 0.0000 0.0000; neighbours 6 O at 1.88–2.05 Å
O ×4 at 0.7773 0.2498 0.5004; neighbours 2 Ni at 1.88 Å, 4 Li at 2.04–2.10 Å
O ×4 at 0.7533 0.2720 0.9962; neighbours 4 Ni at 1.87–2.08 Å, 2 Li at 1.93–2.11 Å
O ×4 at 0.7730 0.0070 0.2659; neighbours 3 Ni at 1.91–2.05 Å, 3 Li at 1.98–2.17 Å
O ×4 at 0.7779 0.5067 0.7708; neighbours 3 Ni at 1.87–2.05 Å, 3 Li at 2.00–2.21 Å
Volume 32.3 Å³ per formula unit, formation energy -6.08 eV per formula unit

---

Li2Ni3O6
Space group Cc (No. 9), 44 atoms in the conventional cell
Cell: a = 8.600 Å, b = 4.812 Å, c = 9.751 Å, β = 96.15 °
Li ×4 at 0.5882 0.1485 0.4937; neighbours 5 O at 1.99–2.18 Å
Li ×4 at 0.7533 0.3552 0.9935; neighbours 5 O at 1.98–2.14 Å
Ni ×4 at 0.5545 0.1895 0.7541; neighbours 6 O at 1.87–2.06 Å
Ni ×4 at 0.8872 0.8111 0.2470; neighbours 6 O at 1.85–2.06 Å
Ni ×4 at 0.7222 0.3093 0.2534; neighbours 6 O at 1.87–1.90 Å
O ×4 at 0.8885 0.5010 0.8578; neighbours 3 Ni at 1.85–2.05 Å, 2 Li at 1.98–2.18 Å
O ×4 at 0.8754 0.8480 0.6528; neighbours 3 Ni at 1.88–1.90 Å, 1 Li at 2.03 Å
O ×4 at 0.5587 0.1324 0.1460; neighbours 3 Ni at 1.87–2.05 Å, 1 Li at 2.04 Å
O ×4 at 0.5711 0.5305 0.8530; neighbours 3 Ni at 1.87–1.95 Å, 2 Li at 2.06–2.14 Å
O ×4 at 0.7172 0.3727 0.6433; neighbours 3 Ni at 1.87–2.06 Å, 2 Li at 2.01–2.04 Å
O ×4 at 0.7212 0.0168 0.8593; neighbours 3 Ni at 1.87–2.06 Å, 2 Li at 1.99–2.09 Å
Volume 100.3 Å³ per formula unit, formation energy -14.81 eV per formula unit

---

Li9Ni23O32
Space group P1 (No. 1), 64 atoms in the conventional cell
Cell: a = 5.768 Å, b = 5.798 Å, c = 19.175 Å, α = 98.08 °, β = 90.16 °, γ = 119.70 °
Li: neighbours 6 O at 2.01–2.24 Å
Ni: neighbours 6 O at 1.88–2.17 Å
O: neighbours 3 to 5 Ni at 1.88–2.17 Å, 1 to 3 Li at 2.01–2.24 Å
Volume 549.5 Å³ per formula unit, formation energy -90.13 eV per formula unit

---

Li5Ni4O8
Space group Cmc2_1 (No. 36), 68 atoms in the conventional cell
Cell: a = 5.568 Å, b = 10.445 Å, c = 9.495 Å
Li ×4 at 0.0000 0.0186 0.4883; neighbours 4 O at 1.80–1.87 Å
Li ×8 at 0.7779 0.3979 0.5601; neighbours 5 O at 1.93–2.20 Å
Li ×4 at 0.0000 0.3141 0.7830; neighbours 6 O at 2.05–2.27 Å
Li ×4 at 0.0000 0.2062 0.5389; neighbours 5 O at 1.86–2.17 Å
Ni ×4 at 0.0000 0.3367 0.0345; neighbours 5 O at 1.90–2.09 Å
Ni ×8 at 0.7526 0.4284 0.2870; neighbours 6 O at 1.90–2.15 Å
Ni ×4 at 0.0000 0.1821 0.2861; neighbours 6 O at 2.00–2.06 Å
O ×4 at 0.5000 0.4910 0.6828; neighbours 3 Li at 1.87–2.17 Å, 3 Ni at 1.91–2.06 Å
O ×8 at 0.7564 0.4007 0.9133; neighbours 3 Li at 1.80–2.17 Å, 3 Ni at 1.90–2.15 Å
O ×8 at 0.7629 0.2636 0.1549; neighbours 3 Li at 1.86–2.07 Å, 3 Ni at 1.91–2.13 Å
O ×4 at 0.0000 0.1406 0.9012; neighbours 4 Li at 1.86–2.20 Å, 2 Ni at 1.92 Å
O ×4 at 0.0000 0.4941 0.1701; neighbours 3 Ni at 1.90–2.09 Å, 3 Li at 1.97–2.27 Å
O ×4 at 0.0000 0.3511 0.3970; neighbours 3 Ni at 1.91–2.06 Å, 3 Li at 2.03–2.04 Å
Volume 138.0 Å³ per formula unit, formation energy -26.18 eV per formula unit

---

LiNiO2
Space group P1 (No. 1), 20 atoms in the conventional cell
Cell: a = 4.968 Å, b = 4.984 Å, c = 7.463 Å, α = 103.33 °, β = 108.71 °, γ = 99.28 °
Li ×1 at 0.1978 0.5076 0.4056; neighbours 6 O at 1.98–2.25 Å
Li ×1 at 0.3965 0.4938 0.7876; neighbours 6 O at 1.99–2.18 Å
Li ×1 at 0.9967 0.9945 0.4991; neighbours 6 O at 2.00–2.10 Å
Li ×1 at 0.6046 0.5063 0.2161; neighbours 6 O at 1.99–2.23 Å
Li ×1 at 0.7940 0.4905 0.5875; neighbours 6 O at 1.99–2.20 Å
Ni ×1 at 0.5992 0.9907 0.6982; neighbours 6 O at 1.84–1.93 Å
Ni ×1 at 0.9992 0.5025 0.9980; neighbours 6 O at 2.00–2.09 Å
Ni ×1 at 0.2009 0.0044 0.8973; neighbours 6 O at 1.88–2.06 Å
Ni ×1 at 0.8007 0.0055 0.1026; neighbours 6 O at 1.86–2.06 Å
Ni ×1 at 0.4048 0.0028 0.3037; neighbours 6 O at 1.88–2.10 Å
O ×1 at 0.7921 0.7735 0.8592; neighbours 4 Ni at 1.90–2.09 Å, 2 Li at 2.05–2.19 Å
O ×1 at 0.6127 0.2304 0.9436; neighbours 4 Ni at 1.92–2.05 Å, 2 Li at 2.14–2.19 Å
O ×1 at 0.4262 0.2166 0.5526; neighbours 2 Ni at 1.86–1.88 Å, 4 Li at 2.00–2.25 Å
O ×1 at 0.0123 0.7832 0.2415; neighbours 3 Ni at 1.90–2.00 Å, 3 Li at 2.00–2.19 Å
O ×1 at 0.2294 0.7766 0.6685; neighbours 2 Ni at 1.88 Å, 4 Li at 1.99–2.20 Å
O ×1 at 0.7781 0.2240 0.3335; neighbours 2 Ni at 1.86–1.91 Å, 4 Li at 1.99–2.15 Å
O ×1 at 0.9832 0.2184 0.7539; neighbours 3 Ni at 1.90–2.00 Å, 3 Li at 2.00–2.18 Å
O ×1 at 0.5902 0.7538 0.4659; neighbours 2 Ni at 1.84–2.05 Å, 4 Li at 1.98–2.08 Å
O ×1 at 0.3831 0.7798 0.0516; neighbours 4 Ni at 1.91–2.06 Å, 2 Li at 2.18–2.23 Å
O ×1 at 0.1982 0.2452 0.1339; neighbours 4 Ni at 1.90–2.10 Å, 2 Li at 2.03–2.15 Å
Volume 32.9 Å³ per formula unit, formation energy -6.16 eV per formula unit

---

Li4Ni7O11
Space group P-1 (No. 2), 44 atoms in the conventional cell
Cell: a = 5.009 Å, b = 8.653 Å, c = 9.536 Å, α = 113.79 °, β = 95.54 °, γ = 95.57 °
Li ×2 at 0.2818 0.5870 0.0458; neighbours 6 O at 2.02–2.25 Å
Li ×2 at 0.4617 0.3124 0.4094; neighbours 6 O at 2.02–2.25 Å
Li ×2 at 0.9112 0.1332 0.3181; neighbours 6 O at 2.04–2.23 Å
Li ×2 at 0.6455 0.0389 0.7685; neighbours 6 O at 2.00–2.26 Å
Ni ×2 at 0.6332 0.5456 0.2726; neighbours 6 O at 1.89–2.05 Å
Ni ×1 at 0.0000 0.5000 0.5000; neighbours 6 O at 2.01–2.04 Å
Ni ×2 at 0.8177 0.2720 0.6360; neighbours 6 O at 1.89–2.08 Å
Ni ×2 at 0.0905 0.3633 0.1819; neighbours 6 O at 2.01–2.07 Å
Ni ×2 at 0.1807 0.2282 0.8647; neighbours 6 O at 2.02–2.11 Å
Ni ×2 at 0.2749 0.0913 0.5430; neighbours 6 O at 2.02–2.06 Å
Ni ×2 at 0.5455 0.1810 0.0942; neighbours 6 O at 2.02–2.07 Å
Ni ×1 at 0.0000 0.0000 0.0000; neighbours 6 O at 1.88 Å
O ×2 at 0.9616 0.5790 0.1719; neighbours 4 Ni at 1.91–2.07 Å, 2 Li at 2.11–2.15 Å
O ×2 at 0.3047 0.5360 0.3838; neighbours 4 Ni at 1.90–2.05 Å, 2 Li at 2.04–2.25 Å
O ×2 at 0.5812 0.6112 0.9213; neighbours 4 Ni at 1.93–2.11 Å, 2 Li at 2.03 Å
O ×2 at 0.1474 0.3070 0.5340; neighbours 4 Ni at 1.92–2.06 Å, 2 Li at 2.07–2.14 Å
O ×2 at 0.7647 0.3587 0.2953; neighbours 4 Ni at 1.89–2.05 Å, 2 Li at 2.05–2.23 Å
O ×2 at 0.4852 0.2627 0.7490; neighbours 4 Ni at 1.89–2.08 Å, 2 Li at 2.02–2.23 Å
O ×2 at 0.9495 0.0838 0.6568; neighbours 4 Ni at 1.89–2.05 Å, 2 Li at 2.03–2.16 Å
O ×2 at 0.8747 0.1892 0.9800; neighbours 4 Ni at 1.88–2.07 Å, 2 Li at 2.06–2.25 Å
O ×2 at 0.2130 0.1502 0.1907; neighbours 3 Ni at 1.89–2.03 Å, 3 Li at 2.00–2.16 Å
O ×2 at 0.6078 0.1204 0.4458; neighbours 3 Ni at 1.89–2.03 Å, 3 Li at 2.02–2.14 Å
O ×2 at 0.7066 0.9759 0.1034; neighbours 4 Ni at 1.89–2.05 Å, 2 Li at 2.04–2.26 Å
Volume 186.1 Å³ per formula unit, formation energy -32.29 eV per formula unit

---

Li23Ni17O40
Space group P-1 (No. 2), 80 atoms in the conventional cell
Cell: a = 4.918 Å, b = 7.447 Å, c = 18.700 Å, α = 93.69 °, β = 92.35 °, γ = 108.27 °
Li ×2 at 0.0083 0.3275 0.5262; neighbours 6 O at 1.97–2.20 Å
Li ×2 at 0.0109 0.0284 0.4240; neighbours 6 O at 1.98–2.21 Å
Li ×2 at 0.0062 0.7299 0.3249; neighbours 6 O at 1.98–2.18 Å
Li ×2 at 0.5036 0.4075 0.2990; neighbours 6 O at 1.98–2.08 Å
Li ×2 at 0.9970 0.3824 0.3699; neighbours 6 O at 2.04–2.20 Å
Li ×2 at 0.0039 0.4317 0.2278; neighbours 6 O at 2.02–2.19 Å
Li ×2 at 0.0096 0.0836 0.2781; neighbours 6 O at 1.98–2.20 Å
Li ×2 at 0.0148 0.1396 0.1254; neighbours 6 O at 1.98–2.19 Å
Li ×2 at 0.9930 0.7766 0.1744; neighbours 6 O at 1.97–2.21 Å
Li ×2 at 0.9868 0.8210 0.0242; neighbours 6 O at 1.97–2.22 Å
Li ×2 at 0.0092 0.4786 0.0731; neighbours 6 O at 2.00–2.18 Å
Li ×1 at 0.5000 0.5000 0.0000; neighbours 6 O at 1.99–2.06 Å
Ni ×2 at 0.4997 0.6456 0.5507; neighbours 6 O at 1.87–1.91 Å
Ni ×1 at 0.5000 0.0000 0.5000; neighbours 6 O at 2.00–2.07 Å
Ni ×2 at 0.5071 0.0572 0.3498; neighbours 6 O at 1.87–1.91 Å
Ni ×2 at 0.5045 0.7021 0.3987; neighbours 6 O at 1.88–2.07 Å
Ni ×2 at 0.5070 0.4585 0.1490; neighbours 6 O at 1.85–1.90 Å
Ni ×2 at 0.5018 0.7546 0.2514; neighbours 6 O at 1.88–2.08 Å
Ni ×2 at 0.5093 0.1111 0.2006; neighbours 6 O at 1.88–2.06 Å
Ni ×2 at 0.5093 0.1557 0.0507; neighbours 6 O at 1.87–2.10 Å
Ni ×2 at 0.5020 0.8047 0.0998; neighbours 6 O at 1.86–1.91 Å
O ×2 at 0.7252 0.4877 0.5327; neighbours 3 Ni at 1.88–2.07 Å, 3 Li at 2.00–2.20 Å
O ×2 at 0.7250 0.1961 0.4325; neighbours 3 Ni at 1.87–2.07 Å, 3 Li at 2.06–2.17 Å
O ×2 at 0.2778 0.1823 0.5123; neighbours 3 Ni at 1.91–2.00 Å, 3 Li at 1.97–2.21 Å
O ×2 at 0.7451 0.9058 0.3392; neighbours 3 Ni at 1.87–2.04 Å, 3 Li at 1.99–2.12 Å
O ×2 at 0.2850 0.8712 0.4079; neighbours 3 Ni at 1.90–2.00 Å, 3 Li at 2.03–2.20 Å
O ×2 at 0.7255 0.5966 0.2316; neighbours 2 Ni at 1.88 Å, 4 Li at 1.97–2.16 Å
O ×2 at 0.7222 0.5353 0.3919; neighbours 2 Ni at 1.88 Å, 4 Li at 1.98–2.18 Å
O ×2 at 0.2790 0.5853 0.3135; neighbours 2 Ni at 1.89 Å, 4 Li at 1.98–2.08 Å
O ×2 at 0.7486 0.3122 0.1389; neighbours 3 Ni at 1.85–2.05 Å, 3 Li at 2.01–2.11 Å
O ×2 at 0.7281 0.2234 0.2869; neighbours 2 Ni at 1.88 Å, 4 Li at 1.98–2.12 Å
O ×2 at 0.2862 0.2753 0.2068; neighbours 2 Ni at 1.88 Å, 4 Li at 1.98–2.20 Å
O ×2 at 0.2790 0.2152 0.3684; neighbours 2 Ni at 1.87–1.89 Å, 4 Li at 1.98–2.13 Å
O ×2 at 0.7148 0.9322 0.1864; neighbours 3 Ni at 1.91–1.94 Å, 3 Li at 2.06–2.20 Å
O ×2 at 0.7305 0.9869 0.0432; neighbours 3 Ni at 1.88–2.10 Å, 3 Li at 2.05–2.17 Å
O ×2 at 0.2928 0.9784 0.1147; neighbours 3 Ni at 1.90–1.93 Å, 3 Li at 2.09–2.22 Å
O ×2 at 0.2809 0.9213 0.2686; neighbours 3 Ni at 1.88–2.06 Å, 3 Li at 2.02–2.21 Å
O ×2 at 0.7127 0.6842 0.9333; neighbours 2 Ni at 1.87–1.90 Å, 4 Li at 1.98–2.11 Å
O ×2 at 0.7245 0.6447 0.0911; neighbours 2 Ni at 1.86–1.90 Å, 4 Li at 1.99–2.16 Å
O ×2 at 0.2744 0.6885 0.0164; neighbours 2 Ni at 1.87–1.89 Å, 4 Li at 1.97–2.18 Å
O ×2 at 0.2765 0.6207 0.1556; neighbours 3 Ni at 1.88–2.08 Å, 3 Li at 2.00–2.19 Å
Volume 647.6 Å³ per formula unit, formation energy -127.20 eV per formula unit